## Relaxed crystal structures (computed, from a machine-learned potential, ±1.2 kcal/mol per atom)

### VH10C2O10
Space group P2_1/c (No. 14), 92 atoms in the conventional cell
Cell: a = 7.100 Å, b = 8.642 Å, c = 13.950 Å, β = 95.73 °
V ×4 at 0.8094 0.2365 0.4888
H ×4 at 0.5409 0.7449 0.4542
H ×4 at 0.4881 0.0464 0.2539
H ×4 at 0.5556 0.6985 0.0642
H ×4 at 0.6011 0.8942 0.2605
H ×4 at 0.6664 0.4128 0.3468
H ×4 at 0.7033 0.0241 0.1236
H ×4 at 0.7402 0.5290 0.1454
H ×4 at 0.7694 0.6942 0.1889
H ×4 at 0.8114 0.9485 0.0431
H ×4 at 0.8803 0.3721 0.3300
C ×4 at 0.8455 0.7571 0.3958
C ×4 at 0.9951 0.8127 0.3307
O ×4 at 0.5256 0.2521 0.4872
O ×4 at 0.5425 0.9686 0.2143
O ×4 at 0.6782 0.7517 0.3627
O ×4 at 0.6735 0.6235 0.1594
O ×4 at 0.7935 0.3914 0.3795
O ×4 at 0.8167 0.0805 0.4286
O ×4 at 0.7908 0.0453 0.0757
O ×4 at 0.8434 0.3450 0.1249
O ×4 at 0.9109 0.7221 0.4816
O ×4 at 0.9528 0.8234 0.2432
Volume 212.9 Å³ per formula unit, formation energy -701 kcal/mol

### VH4C2O6
Space group Pcca (No. 54), 52 atoms in the conventional cell
Cell: a = 8.142 Å, b = 7.103 Å, c = 8.770 Å
V ×4 at 0.5000 0.7247 0.7500
H ×8 at 0.1563 0.3310 0.4342
H ×8 at 0.0858 0.1101 0.2079
C ×8 at 0.2489 0.7320 0.5067
O ×4 at 0.5000 0.9690 0.2500
O ×4 at 0.5000 0.4999 0.7500
O ×8 at 0.3912 0.7631 0.9544
O ×8 at 0.2162 0.2274 0.6434
Volume 126.8 Å³ per formula unit, formation energy -406 kcal/mol

### VH16C7O6
Space group C2/c (No. 15), 240 atoms in the conventional cell
Cell: a = 22.464 Å, b = 6.979 Å, c = 15.912 Å, β = 118.41 °
V ×8 at 0.9127 0.8746 0.8179
H ×8 at 0.0078 0.4994 0.9043
H ×8 at 0.0536 0.5153 0.8399
H ×8 at 0.6021 0.1615 0.0443
H ×8 at 0.6318 0.9540 0.0129
H ×8 at 0.1479 0.6836 0.9798
H ×8 at 0.3242 0.9057 0.7631
H ×8 at 0.2987 0.1184 0.7980
H ×8 at 0.2972 0.0654 0.6061
H ×8 at 0.2250 0.0457 0.6237
H ×8 at 0.2673 0.2680 0.6417
H ×8 at 0.9060 0.2525 0.7263
H ×8 at 0.9301 0.1819 0.6401
H ×8 at 0.2916 0.6080 0.6280
H ×8 at 0.8092 0.2718 0.5579
H ×8 at 0.8169 0.0233 0.5448
H ×8 at 0.0403 0.8344 0.8328
C ×8 at 0.9919 0.9106 0.0199
C ×8 at 0.0455 0.5826 0.8956
C ×8 at 0.1109 0.5968 0.9887
C ×8 at 0.3192 0.0610 0.7532
C ×8 at 0.2744 0.1133 0.6494
C ×8 at 0.8978 0.1452 0.6718
C ×8 at 0.8243 0.1360 0.5962
O ×8 at 0.0167 0.7685 0.8628
O ×8 at 0.3856 0.1357 0.7852
O ×8 at 0.9205 0.9636 0.7168
O ×8 at 0.3448 0.4770 0.8020
O ×8 at 0.4462 0.3049 0.9604
O ×8 at 0.9743 0.1138 0.8921
Volume 274.3 Å³ per formula unit, formation energy -444 kcal/mol

### VH7C4O8
Space group P-1 (No. 2), 40 atoms in the conventional cell
Cell: a = 7.435 Å, b = 7.465 Å, c = 8.191 Å, α = 106.57 °, β = 95.24 °, γ = 113.36 °
V ×2 at 0.1917 0.1939 0.1047
H ×2 at 0.3579 0.6073 0.2604
H ×2 at 0.2795 0.5495 0.0534
H ×2 at 0.0836 0.8471 0.1472
H ×2 at 0.5803 0.2999 0.2118
H ×2 at 0.4694 0.2345 0.3638
H ×2 at 0.1088 0.4839 0.7841
H ×2 at 0.1648 0.7090 0.9136
C ×2 at 0.2535 0.0704 0.7451
C ×2 at 0.3278 0.0782 0.5875
C ×2 at 0.1459 0.8836 0.4834
C ×2 at 0.0725 0.8833 0.6436
O ×2 at 0.3241 0.1906 0.9027
O ×2 at 0.4785 0.2046 0.5580
O ×2 at 0.0778 0.7726 0.3266
O ×2 at 0.9099 0.7697 0.6724
O ×2 at 0.2687 0.4953 0.1498
O ×2 at 0.0770 0.8876 0.0435
O ×2 at 0.4516 0.2482 0.2480
O ×2 at 0.2202 0.6116 0.8670
Volume 194.5 Å³ per formula unit, formation energy -505 kcal/mol